H sulfides (computed, ±1.2 kcal/mol per atom of the compound)

{"compound": "H3S", "S per H": "0.33", "formation energy per H (kcal/mol)": "-4", "formation energy per S (kcal/mol)": "-13"}
{"compound": "H2S", "S per H": "0.50", "formation energy per H (kcal/mol)": "-7", "formation energy per S (kcal/mol)": "-13"}

2 H3S + S → 3 H2S: -14 ± 11 kcal/mol, or -14 per S

* * *

H fluorides

H3F2: F per H 0.67; formation energy per H -51 kcal/mol; formation energy per F -76 kcal/mol. HF: F per H 1.00; formation energy per H -75 kcal/mol; formation energy per F -75 kcal/mol.

* * *

Hf selenides (±3 kJ/mol per atom of the compound)

compound	Se per Hf	formation energy per Hf (kJ/mol)	formation energy per Se (kJ/mol)
Hf2Se	0.50	-146	-291
Hf2Se3	1.50	-358	-239
HfSe2	2.00	-445	-222
HfSe3	3.00	-463	-154

Hf2Se3 + Se → 2 HfSe2: -173 ± 20 kJ/mol, or -173 per Se

* * *

Hf iodides (±0.03 eV per atom of the compound)

compound	I per Hf	formation energy per Hf (eV)	formation energy per I (eV)
HfI3	3.00	-4.03	-1.34
HfI4	4.00	-5.14	-1.29

2 HfI3 + I2 → 2 HfI4: -2.23 ± 0.2 eV, or -1.11 per I

* * *

Hg bromides (±3 kJ/mol per atom of the compound)

compound,Br per Hg,formation energy per Hg (kJ/mol),formation energy per Br (kJ/mol)
Hg2Br2,1.00,−95,−95
HgBr2,2.00,−163,−81

Hg2Br2 + Br2 → 2 HgBr2: −135 ± 11 kJ/mol, or −67 per Br

* * *

Ho selenides

compound,Se per Ho,formation energy per Ho (kJ/mol),formation energy per Se (kJ/mol)
HoSe,1.00,-390,-390
Ho2Se3,1.50,-519,-346
HoSe2,2.00,-525,-262

2 HoSe + Se → Ho2Se3: -257 ± 18 kJ/mol, or -257 per Se
Ho2Se3 + Se → 2 HoSe2: -12 ± 20 kJ/mol, or -12 per Se